## Relaxed crystal structures (computed, ±1.2 kcal/mol per atom)

### PrRhIn
Space group P-62m (No. 189), 9 atoms in the conventional cell
Cell: a = 7.482 Å, c = 4.043 Å
Pr ×3 at 0.0000 0.5872 0.0000
In ×3 at 0.7516 0.7516 0.5000
Rh ×2 at 0.3333 0.6667 0.5000
Rh ×1 at 0.0000 0.0000 0.0000
Volume 65.3 Å³ per formula unit, formation energy -56 kcal/mol

---

### Pr32Rh19In3
Space group Amm2 (No. 38), 108 atoms in the conventional cell
Cell: a = 9.876 Å, b = 16.600 Å, c = 16.400 Å
Pr ×4 at 0.3064 0.0000 0.4986
Pr ×4 at 0.3031 0.0000 0.9942
Pr ×4 at 0.5000 0.3264 0.3930
Pr ×4 at 0.5000 0.6936 0.6070
Pr ×4 at 0.5000 0.8858 0.3324
Pr ×4 at 0.5000 0.1048 0.6795
Pr ×8 at 0.1937 0.1879 0.3946
Pr ×8 at 0.1944 0.8159 0.6038
Pr ×8 at 0.1987 0.8933 0.1857
Pr ×8 at 0.1941 0.1054 0.8121
Pr ×2 at 0.0000 0.0000 0.6420
Pr ×2 at 0.0000 0.0000 0.3526
Pr ×4 at 0.0000 0.6419 0.5004
In ×4 at 0.0000 0.7499 0.7483
In ×2 at 0.5000 0.0000 0.1661
Rh ×4 at 0.2729 0.0000 0.6739
Rh ×4 at 0.2824 0.0000 0.3216
Rh ×8 at 0.2729 0.6745 0.5011
Rh ×2 at 0.0000 0.0000 0.1083
Rh ×2 at 0.0000 0.0000 0.8955
Rh ×4 at 0.0000 0.1015 0.4977
Rh ×8 at 0.3434 0.7535 0.7511
Rh ×2 at 0.5000 0.0000 0.8441
Rh ×4 at 0.5000 0.1559 0.5025
Volume 1344.3 Å³ per formula unit, formation energy -781 kcal/mol

---

### Pr3InSe6
Space group Pnnm (No. 58), 40 atoms in the conventional cell
Cell: a = 14.236 Å, b = 17.398 Å, c = 4.096 Å
Pr ×4 at 0.6853 0.8544 0.5000
Pr ×4 at 0.7465 0.6049 0.0000
Pr ×4 at 0.9565 0.7774 0.0000
In ×2 at 0.5000 0.5000 0.0000
In ×2 at 0.5000 0.0000 0.0000
Se ×4 at 0.9761 0.6030 0.0000
Se ×4 at 0.6903 0.9806 0.0000
Se ×4 at 0.8854 0.8872 0.5000
Se ×4 at 0.6092 0.7508 0.0000
Se ×4 at 0.9077 0.0843 0.0000
Se ×4 at 0.6834 0.2141 0.0000
Volume 253.6 Å³ per formula unit, formation energy -425 kcal/mol

---

### PrTl2InTe4
Space group I-42m (No. 121), 16 atoms in the conventional cell
Cell: a = 8.162 Å, c = 7.624 Å
Pr ×2 at 0.5000 0.5000 0.0000
Tl ×4 at 0.5000 0.0000 0.0000
In ×2 at 0.5000 0.5000 0.5000
Te ×8 at 0.1948 0.1948 0.7788
Volume 253.9 Å³ per formula unit, formation energy -134 kcal/mol

---

### Pr2Tl3In3
Space group Pmmm (No. 47), 8 atoms in the conventional cell
Cell: a = 4.676 Å, b = 4.702 Å, c = 9.306 Å
Pr ×2 at 0.5000 0.0000 0.2503
Tl ×1 at 0.5000 0.5000 0.0000
Tl ×1 at 0.0000 0.0000 0.5000
Tl ×1 at 0.0000 0.0000 0.0000
In ×2 at 0.0000 0.5000 0.2537
In ×1 at 0.5000 0.5000 0.5000
Volume 204.6 Å³ per formula unit, formation energy -101 kcal/mol

---

### Pr2TlIn
Space group Fm-3m (No. 225), 16 atoms in the conventional cell
Cell: a = 7.695 Å
Pr ×8 at 0.7500 0.2500 0.7500
Tl ×4 at 0.0000 0.5000 0.5000
In ×4 at 0.5000 0.5000 0.5000
Volume 113.9 Å³ per formula unit, formation energy -55 kcal/mol